Relaxed crystal structure (computed, ±0.7 kcal/mol per atom)

MgV4Ge4O16
Space group P1 (No. 1), 25 atoms in the conventional cell
Cell: a = 4.693 Å, b = 5.121 Å, c = 10.970 Å, α = 95.19 °, β = 92.09 °, γ = 91.86 °
Mg ×1 at 0.5015 0.2654 0.2330
V ×1 at 0.9709 0.8015 0.5779
V ×1 at 0.5002 0.7395 0.0639
V ×1 at 0.4574 0.2206 0.9181
V ×1 at 0.0012 0.2643 0.4381
Ge ×1 at 0.9674 0.6980 0.8376
Ge ×1 at 0.4657 0.3908 0.6502
Ge ×1 at 0.4342 0.7934 0.3677
Ge ×1 at 0.9524 0.2106 0.1319
O ×1 at 0.2925 0.0921 0.3456
O ×1 at 0.2417 0.6134 0.4701
O ×1 at 0.2793 0.1129 0.0791
O ×1 at 0.2316 0.1323 0.5819
O ×1 at 0.3860 0.6179 0.2239
O ×1 at 0.2122 0.0251 0.8432
O ×1 at 0.2026 0.6130 0.7013
O ×1 at 0.2223 0.5495 0.9416
O ×1 at 0.7270 0.3970 0.0429
O ×1 at 0.8990 0.3849 0.2793
O ×1 at 0.7528 0.9481 0.1759
O ×1 at 0.6814 0.3903 0.7911
O ×1 at 0.7660 0.9137 0.4407
O ×1 at 0.7266 0.8837 0.9376
O ×1 at 0.7377 0.4523 0.5460
O ×1 at 0.7808 0.8647 0.7035
Volume 262.2 Å³ per formula unit, formation energy -1241 kcal/mol